## Mixtures of solids and their lowest-energy products at 0 K (computed, machine-learned potential)

3 PbCl4 + 4 Ce → 3 Pb + 4 CeCl3
Formation energies (kJ/mol): PbCl4 -346.2; Ce 0.0; Pb 0.0; CeCl3 -1058.7.
ΔE = 3×(0.0) + 4×(-1058.7) − 3×(-346.2) − 4×(0.0) ≈ -3196 ± 40 kJ/mol

9 ReCl4 + 6 U → 5 Re + 4 ReCl3 + 6 UCl4
Formation energies (kJ/mol): ReCl4 -341.4; U 0.0; Re 0.0; ReCl3 -292.3; UCl4 -1032.5.
ΔE = 5×(0.0) + 4×(-292.3) + 6×(-1032.5) − 9×(-341.4) − 6×(0.0) ≈ -4292 ± 80 kJ/mol

PuF4 + EuF3: no products of lower energy found

PdO + As2O5 → PdAs2O6
Formation energies (kJ/mol): PdO -113; As2O5 -913; PdAs2O6 -1047.
ΔE = 1×(-1047) − 1×(-113) − 1×(-913) = -21 ± 14 kJ/mol

PdTe2 + Cs2Te → 2 CsTe + PdTe
Formation energies (kJ/mol): PdTe2 -106; Cs2Te -355; CsTe -210; PdTe -75.
ΔE = 2×(-210) + 1×(-75) − 1×(-106) − 1×(-355) = -34 ± 17 kJ/mol

PBr3 + RuBr3: no products of lower energy found